## Relaxed crystal structures (computed, ±0.05 eV/atom)

Er2CoGe2
Space group C2/m (No. 12), 20 atoms in the conventional cell
Cell: a = 10.279 Å, b = 4.152 Å, c = 10.017 Å, β = 117.58 °
Er ×4 at 0.3121 0.5000 0.8871
Er ×4 at 0.9937 0.0000 0.6677
Co ×4 at 0.7252 0.0000 0.3493
Ge ×4 at 0.0155 0.5000 0.8780
Ge ×4 at 0.1526 0.5000 0.5624
Volume 94.7 Å³ per formula unit, formation energy -0.855 eV/atom

ErCo3Ge2
Space group P6/mmm (No. 191), 6 atoms in the conventional cell
Cell: a = 5.237 Å, c = 3.634 Å
Er ×1 at 0.0000 0.0000 0.5000
Co ×3 at 0.5000 0.5000 0.0000
Ge ×2 at 0.6667 0.3333 0.5000
Volume 86.3 Å³ per formula unit, formation energy -0.509 eV/atom

CoEr7I12
Space group R-3 (No. 148), 60 atoms in the conventional cell
Cell: a = 15.148 Å, c = 10.526 Å
Er ×3 at 0.0000 0.0000 0.5000
Er ×18 at 0.9568 0.8433 0.1387
Co ×3 at 0.0000 0.0000 0.0000
I ×18 at 0.8170 0.8683 0.3384
I ×18 at 0.0962 0.3495 0.6733
Volume 697.2 Å³ per formula unit, formation energy -1.381 eV/atom
Same arrangement of atoms: CoSc7Cl12, NiSc7Br12, Tb7PtI12, Tb7RuI12

Er6Co2In
Space group Immm (No. 71), 36 atoms in the conventional cell
Cell: a = 9.255 Å, b = 9.378 Å, c = 9.914 Å
Er ×8 at 0.7868 0.1888 0.5000
Er ×8 at 0.8011 0.0000 0.8162
Er ×8 at 0.5000 0.2110 0.7340
In ×2 at 0.5000 0.0000 0.0000
In ×2 at 0.0000 0.5000 0.0000
Co ×4 at 0.0000 0.0000 0.6137
Co ×4 at 0.5000 0.3719 0.5000
Volume 215.1 Å³ per formula unit, formation energy -0.301 eV/atom

Er3Co2In4
Space group P-6 (No. 174), 9 atoms in the conventional cell
Cell: a = 7.780 Å, c = 3.540 Å
Er ×3 at 0.7052 0.9563 0.5000
In ×3 at 0.9261 0.3361 0.0000
In ×1 at 0.3333 0.6667 0.0000
Co ×1 at 0.6667 0.3333 0.5000
Co ×1 at 0.0000 0.0000 0.0000
Volume 185.5 Å³ per formula unit, formation energy -0.498 eV/atom

Er2CoIr
Space group Fm-3m (No. 225), 16 atoms in the conventional cell
Cell: a = 6.682 Å
Er ×8 at 0.2500 0.2500 0.7500
Co ×4 at 0.5000 0.5000 0.5000
Ir ×4 at 0.5000 0.5000 0.0000
Volume 74.6 Å³ per formula unit, formation energy -0.561 eV/atom
Same arrangement of atoms: MgNbRu2, VFeRu2, Hf2OsPd, TaNb2W